Median bond lengths in relaxed crystals (computed)

| bond | neighbours | average length, median (Å) | average length, middle 80% (Å) | crystals | example |
| --- | --- | --- | --- | --- | --- |
| Th(IV)–O | 6 | 2.31 | 2.28–2.34 | 6 | ThP2O7 |
| Th(IV)–O | 8 | 2.42 | 2.39–2.43 | 18 | Ca2ThSi8O20 |
| Th(IV)–O | 9 | 2.47 | 2.43–2.49 | 5 | NaTh2P3O12 |


Mixtures of solids and their lowest-energy products at 0 K

ThO2 + Nb: no products of lower energy found
4 NbF5 + 5 Zr → 4 Nb + 5 ZrF4   -23.57 ± 0.6 eV
TlBr + Cr: no products of lower energy found


ThQO in P4/nmm (No. 129): Q = S, Se and Te (±0.04 eV per atom)

| compound | a (Å) | c (Å) | volume per formula unit (Å³) | Q–Th distance (Å) | energy of formation (eV per formula unit) |
| --- | --- | --- | --- | --- | --- |
| ThSO | 3.942 | 6.740 | 52.4 | 2.95 | -10.21 |
| ThSeO | 4.006 | 7.008 | 56.2 | 3.09 | -9.81 |
| ThTeO | 4.113 | 7.514 | 63.6 | 3.25 | -8.79 |


Reactions of solids, 0 K

8 ThO2 + La2O3 ⟶ La2Th8O19   17 ± 11 kcal/mol
5 SnCl2 + 2 KCl ⟶ K2Sn5Cl12   8 ± 3 kcal/mol
GaN + 2 LaN ⟶ La2GaN3   0 ± 5 kcal/mol
5 HgSe + Al2Se3 ⟶ Hg5Al2Se8   0 ± 10 kcal/mol
PdCl2 + 2 TlCl ⟶ Tl2PdCl4   −7 ± 1.2 kcal/mol
SiF4 + 3 KF ⟶ K3SiF7   −48 ± 1.8 kcal/mol